Relaxed crystal structures (computed, from a machine-learned potential, ±0.7 kcal/mol per atom)

Na2Si2O5
Space group P2_1/c (No. 14), 72 atoms in the conventional cell
Cell: a = 4.807 Å, b = 23.810 Å, c = 8.085 Å, β = 90.19 °
Na ×4 at 0.2253 0.5140 0.1452; neighbours 6 O at 2.36–2.55 Å
Na ×4 at 0.7447 0.2191 0.7233; neighbours 6 O at 2.28–2.95 Å
Na ×4 at 0.7294 0.7618 0.5242; neighbours 5 O at 2.37–2.54 Å
Na ×4 at 0.7536 0.5272 0.3985; neighbours 5 O at 2.28–2.56 Å
Si ×4 at 0.7029 0.3894 0.5192; neighbours 4 O at 1.58–1.64 Å
Si ×4 at 0.2014 0.3633 0.3039; neighbours 4 O at 1.58–1.64 Å
Si ×4 at 0.1825 0.8407 0.6421; neighbours 4 O at 1.58–1.64 Å
Si ×4 at 0.3187 0.4085 0.9629; neighbours 4 O at 1.57–1.64 Å
O ×4 at 0.7444 0.9110 0.3381; neighbours 2 Si at 1.64 Å, 1 Na at 2.46 Å
O ×4 at 0.3518 0.6072 0.0584; neighbours 2 Si at 1.63 Å, 1 Na at 2.41 Å
O ×4 at 0.2339 0.5485 0.4223; neighbours 1 Si at 1.58 Å, 4 Na at 2.31–2.56 Å
O ×4 at 0.1273 0.8688 0.1448; neighbours 2 Si at 1.63 Å, 1 Na at 2.43 Å
O ×4 at 0.2654 0.1990 0.7480; neighbours 1 Si at 1.58 Å, 4 Na at 2.36–2.56 Å
O ×4 at 0.1484 0.3555 0.8837; neighbours 2 Si at 1.63 Å, 1 Na at 2.42 Å
O ×4 at 0.2436 0.8409 0.8407; neighbours 2 Si at 1.63 Å, 1 Na at 2.95 Å
O ×4 at 0.2550 0.0326 0.3828; neighbours 1 Si at 1.57 Å, 4 Na at 2.28–2.55 Å
O ×4 at 0.7543 0.2185 0.4371; neighbours 1 Si at 1.58 Å, 4 Na at 2.28–2.54 Å
O ×4 at 0.6273 0.8846 0.0324; neighbours 2 Si at 1.64 Å, 1 Na at 2.44 Å
Volume 115.7 Å³ per formula unit, formation energy -595 kcal/mol

Na3LuSi2O7
Space group P6_3/m (No. 176), 78 atoms in the conventional cell
Cell: a = 9.322 Å, c = 13.612 Å
Na ×12 at 0.3161 0.9845 0.4115; neighbours 5 O at 2.28–3.04 Å
Na ×2 at 0.3333 0.6667 0.2500; neighbours 6 O at 2.47 Å
Na ×2 at 0.0000 0.0000 0.5000; neighbours 6 O at 2.54 Å
Na ×2 at 0.3333 0.6667 0.7500; neighbours 3 O at 2.23 Å
Lu ×4 at 0.3333 0.6667 0.4811; neighbours 6 O at 2.19–2.21 Å
Lu ×2 at 0.0000 0.0000 0.7500; neighbours 6 O at 2.23 Å
Si ×12 at 0.6719 0.0185 0.1404; neighbours 4 O at 1.61–1.66 Å
O ×12 at 0.4415 0.2698 0.0643; neighbours 1 Si at 1.62 Å, 1 Lu at 2.19 Å, 2 Na at 2.33–2.45 Å
O ×12 at 0.8024 0.9522 0.3595; neighbours 1 Si at 1.62 Å, 1 Lu at 2.23 Å, 2 Na at 2.28–2.54 Å
O ×12 at 0.4846 0.8734 0.1200; neighbours 1 Si at 1.61 Å, 1 Lu at 2.21 Å, 3 Na at 2.31–3.04 Å
O ×6 at 0.1009 0.4209 0.7500; neighbours 2 Si at 1.66 Å, 1 Na at 2.23 Å
Volume 170.7 Å³ per formula unit, formation energy -907 kcal/mol

K3Sb5O14
Space group Pbam (No. 55), 88 atoms in the conventional cell
Cell: a = 7.126 Å, b = 24.146 Å, c = 7.299 Å
K ×4 at 0.7205 0.0143 0.0000; neighbours 9 O at 2.57–3.20 Å
K ×4 at 0.6203 0.2933 0.5000; neighbours 10 O at 2.73–3.51 Å
K ×4 at 0.5986 0.3844 0.0000; neighbours 8 O at 2.51–3.25 Å
Sb ×4 at 0.5955 0.9381 0.5000; neighbours 6 O at 1.90–2.13 Å
Sb ×4 at 0.5827 0.5574 0.5000; neighbours 6 O at 1.91–2.06 Å
Sb ×4 at 0.8204 0.2567 0.0000; neighbours 6 O at 1.94–2.02 Å
Sb ×8 at 0.6074 0.1453 0.7643; neighbours 6 O at 1.90–2.06 Å
O ×8 at 0.4528 0.0731 0.7562; neighbours 2 Sb at 1.92–2.06 Å, 3 K at 2.97–3.25 Å
O ×8 at 0.3756 0.1847 0.8158; neighbours 2 Sb at 1.94–1.99 Å, 2 K at 2.91–2.98 Å
O ×8 at 0.3364 0.3962 0.6969; neighbours 2 Sb at 1.91–1.98 Å, 3 K at 2.91–3.51 Å
O ×4 at 0.8393 0.9060 0.5000; neighbours 2 Sb at 1.90–1.95 Å, 1 K at 2.73 Å
O ×8 at 0.2564 0.2881 0.7747; neighbours 2 Sb at 1.93–2.02 Å, 2 K at 2.97–3.28 Å
O ×4 at 0.0000 0.0000 0.6790; neighbours 2 Sb at 1.99 Å, 2 K at 3.09 Å
O ×4 at 0.6611 0.0178 0.5000; neighbours 3 Sb at 1.98–2.12 Å
O ×4 at 0.6801 0.1199 0.0000; neighbours 2 Sb at 1.90 Å, 2 K at 2.57–2.98 Å
O ×4 at 0.5274 0.1424 0.5000; neighbours 3 Sb at 2.01–2.13 Å, 1 K at 3.29 Å
O ×4 at 0.5598 0.2811 0.0000; neighbours 2 Sb at 1.94 Å, 1 K at 2.51 Å
Volume 314.0 Å³ per formula unit, formation energy -898 kcal/mol

Li4Mn5Fe4O18
Space group Pc (No. 7), 62 atoms in the conventional cell
Cell: a = 2.862 Å, b = 8.969 Å, c = 24.159 Å, β = 90.08 °
Li ×2 at 0.4993 0.5616 0.9893; neighbours 5 O at 2.09–2.11 Å
Li ×2 at 0.1229 0.5711 0.2084; neighbours 4 O at 1.93–2.42 Å
Li ×2 at 0.5017 0.0611 0.5107; neighbours 5 O at 2.09–2.11 Å
Li ×2 at 0.8705 0.0710 0.2916; neighbours 4 O at 1.93–2.42 Å
Mn ×2 at 0.5001 0.7498 0.4999; neighbours 6 O at 1.88–1.92 Å
Mn ×2 at 0.5049 0.7640 0.1016; neighbours 6 O at 1.84–1.97 Å
Mn ×2 at 0.9946 0.5747 0.8127; neighbours 6 O at 1.89–1.92 Å
Mn ×2 at 0.4951 0.2637 0.3984; neighbours 6 O at 1.84–1.97 Å
Mn ×2 at 0.0070 0.0745 0.6873; neighbours 6 O at 1.89–1.92 Å
Fe ×2 at 0.4982 0.7687 0.3056; neighbours 5 O at 1.93–1.98 Å
Fe ×2 at 0.0013 0.5808 0.5861; neighbours 6 O at 1.95–2.11 Å
Fe ×2 at 0.5013 0.2687 0.1946; neighbours 5 O at 1.93–1.98 Å
Fe ×2 at 0.9997 0.0811 0.9138; neighbours 6 O at 1.94–2.10 Å
O ×2 at 0.4992 0.7723 0.4223; neighbours 1 Mn at 1.88 Å, 2 Fe at 1.95 Å
O ×2 at 0.5011 0.7276 0.5774; neighbours 1 Mn at 1.88 Å, 2 Fe at 1.96 Å
O ×2 at 0.9958 0.6807 0.9435; neighbours 2 Mn at 1.86 Å, 2 Li at 2.09 Å
O ×2 at 0.0067 0.7290 0.1558; neighbours 3 Mn at 1.92–1.97 Å, 1 Li at 1.93 Å
O ×2 at 0.0016 0.6072 0.6660; neighbours 1 Li at 1.93 Å, 3 Fe at 1.94 Å
O ×2 at 0.4941 0.6218 0.7634; neighbours 2 Mn at 1.91 Å, 1 Fe at 1.93 Å, 1 Li at 2.42 Å
O ×2 at 0.0002 0.6075 0.4995; neighbours 2 Mn at 1.92 Å, 2 Li at 2.10 Å, 1 Fe at 2.11 Å
O ×2 at 0.9980 0.6247 0.2870; neighbours 1 Mn at 1.89 Å, 2 Fe at 1.98 Å, 1 Li at 1.99 Å
O ×2 at 0.4954 0.5410 0.8620; neighbours 3 Mn at 1.89–1.96 Å
O ×2 at 0.5022 0.5703 0.0767; neighbours 1 Mn at 1.84 Å, 2 Fe at 1.98 Å, 1 Li at 2.11 Å
O ×2 at 0.0057 0.1802 0.5565; neighbours 2 Mn at 1.86 Å, 2 Li at 2.09 Å
O ×2 at 0.9932 0.2288 0.3442; neighbours 3 Mn at 1.92–1.97 Å, 1 Li at 1.93 Å
O ×2 at 0.9993 0.1070 0.8339; neighbours 1 Li at 1.93 Å, 3 Fe at 1.94 Å
O ×2 at 0.5076 0.1218 0.7366; neighbours 2 Mn at 1.91 Å, 1 Fe at 1.93 Å, 1 Li at 2.42 Å
O ×2 at 0.0006 0.1080 0.0003; neighbours 2 Mn at 1.92 Å, 2 Li at 2.10 Å, 1 Fe at 2.10 Å
O ×2 at 0.0015 0.1247 0.2132; neighbours 1 Mn at 1.89 Å, 2 Fe at 1.98 Å, 1 Li at 1.99 Å
O ×2 at 0.5062 0.0406 0.6381; neighbours 3 Mn at 1.89–1.96 Å
O ×2 at 0.4980 0.0700 0.4233; neighbours 1 Mn at 1.84 Å, 2 Fe at 1.98 Å, 1 Li at 2.11 Å
Volume 310.0 Å³ per formula unit, formation energy -1339 kcal/mol